# Relaxed crystal structures (calculated, ±1.2 kcal/mol per atom)

SmCu4Al8
Space group I4/mmm (No. 139), 26 atoms in the conventional cell
Cell: a = 8.784 Å, c = 5.133 Å
Sm ×2 at 0.0000 0.0000 0.0000; neighbours 12 Al at 3.05–3.21 Å, 8 Cu at 3.36 Å
Al ×8 at 0.6524 0.0000 0.0000; neighbours 5 Al at 2.68–2.80 Å, 4 Cu at 2.68 Å, 1 Sm at 3.05 Å
Al ×8 at 0.7802 0.0000 0.5000; neighbours 4 Cu at 2.56 Å, 6 Al at 2.73–2.80 Å, 2 Sm at 3.21 Å
Cu ×8 at 0.7500 0.2500 0.7500; neighbours 8 Al at 2.56–2.68 Å, 2 Cu at 2.57 Å, 2 Sm at 3.36 Å
Volume 198.0 Å³ per formula unit, formation energy -99 kcal/mol

---

SmCuAl
Space group Imma (No. 74), 12 atoms in the conventional cell
Cell: a = 5.469 Å, b = 5.505 Å, c = 7.518 Å
Sm ×4 at 0.0000 0.7500 0.8719; neighbours 6 Cu at 3.12–3.21 Å, 6 Al at 3.15–3.21 Å, 4 Sm at 3.29–3.36 Å
Al ×4 at 0.7500 0.2500 0.7500; neighbours 4 Cu at 2.70 Å, 2 Al at 2.73 Å, 6 Sm at 3.15–3.21 Å
Cu ×4 at 0.5000 0.0000 0.0000; neighbours 4 Al at 2.70 Å, 2 Cu at 2.75 Å, 6 Sm at 3.12–3.21 Å
Volume 56.6 Å³ per formula unit, formation energy -27 kcal/mol

---

TaCuAl
Space group Amm2 (No. 38), 24 atoms in the conventional cell
Cell: a = 8.048 Å, b = 5.030 Å, c = 8.517 Å
Ta ×4 at 0.3123 0.5000 0.8351; neighbours 5 Cu at 2.86–2.93 Å, 7 Al at 2.87–2.96 Å, 4 Ta at 2.98–3.09 Å
Ta ×4 at 0.1837 0.5000 0.1628; neighbours 5 Al at 2.86–2.93 Å, 7 Cu at 2.87–2.95 Å, 4 Ta at 2.96–3.09 Å
Al ×4 at 0.2376 0.5000 0.4944; neighbours 4 Cu at 2.42–2.50 Å, 2 Al at 2.62 Å, 6 Ta at 2.86–2.96 Å
Al ×4 at 0.5000 0.7418 0.0930; neighbours 2 Cu at 2.41–2.53 Å, 4 Al at 2.43–2.62 Å, 6 Ta at 2.87–2.93 Å
Cu ×2 at 0.5000 0.5000 0.3380; neighbours 6 Al at 2.41–2.53 Å, 6 Ta at 2.93–2.95 Å
Cu ×4 at 0.0000 0.2603 0.9106; neighbours 4 Cu at 2.38–2.62 Å, 2 Al at 2.42 Å, 6 Ta at 2.86–2.89 Å
Cu ×2 at 0.0000 0.5000 0.6700; neighbours 4 Cu at 2.38–2.57 Å, 2 Al at 2.43 Å, 6 Ta at 2.88–2.92 Å
Volume 43.1 Å³ per formula unit, formation energy -18 kcal/mol

---

TbCu4Al8
Space group I4/mmm (No. 139), 26 atoms in the conventional cell
Cell: a = 8.756 Å, c = 5.122 Å
Tb ×2 at 0.5000 0.5000 0.5000; neighbours 12 Al at 3.04–3.20 Å, 8 Cu at 3.35 Å
Al ×8 at 0.8472 0.5000 0.5000; neighbours 4 Cu at 2.68 Å, 5 Al at 2.68–2.80 Å, 1 Tb at 3.04 Å
Al ×8 at 0.2812 0.5000 0.0000; neighbours 4 Cu at 2.55 Å, 6 Al at 2.71–2.80 Å, 2 Tb at 3.20 Å
Cu ×8 at 0.7500 0.7500 0.2500; neighbours 8 Al at 2.55–2.68 Å, 2 Cu at 2.56 Å, 2 Tb at 3.35 Å
Volume 196.3 Å³ per formula unit, formation energy -96 kcal/mol

---

TbCuAl
Space group P-62m (No. 189), 9 atoms in the conventional cell
Cell: a = 7.006 Å, c = 4.021 Å
Tb ×3 at 0.4165 0.4165 0.5000; neighbours 5 Cu at 2.91 Å, 6 Al at 3.16–3.23 Å, 6 Tb at 3.65–4.02 Å
Al ×3 at 0.7648 0.7648 0.0000; neighbours 4 Cu at 2.60–2.74 Å, 2 Al at 2.85 Å, 6 Tb at 3.16–3.23 Å
Cu ×2 at 0.6667 0.3333 0.0000; neighbours 3 Al at 2.74 Å, 6 Tb at 2.91 Å
Cu ×1 at 0.0000 0.0000 0.5000; neighbours 6 Al at 2.60 Å, 3 Tb at 2.92 Å
Volume 57.0 Å³ per formula unit, formation energy -32 kcal/mol

---

TbCu6Al6
Space group Immm (No. 71), 26 atoms in the conventional cell
Cell: a = 5.033 Å, b = 8.561 Å, c = 8.700 Å
Tb ×2 at 0.5000 0.5000 0.5000; neighbours 8 Al at 2.97–3.07 Å, 12 Cu at 3.20–3.30 Å
Al ×4 at 0.0000 0.0000 0.3486; neighbours 6 Cu at 2.63–2.66 Å, 3 Al at 2.63–2.82 Å, 1 Tb at 3.03 Å
Al ×4 at 0.5000 0.1536 0.5000; neighbours 3 Al at 2.63–2.91 Å, 6 Cu at 2.64–2.71 Å, 1 Tb at 2.97 Å
Al ×4 at 0.5000 0.0000 0.7988; neighbours 6 Cu at 2.52–2.64 Å, 4 Al at 2.82–2.91 Å, 2 Tb at 3.07 Å
Cu ×8 at 0.7500 0.2500 0.2500; neighbours 4 Cu at 2.52 Å, 6 Al at 2.52–2.64 Å, 2 Tb at 3.30 Å
Cu ×4 at 0.0000 0.7305 0.5000; neighbours 4 Cu at 2.52 Å, 6 Al at 2.64–2.71 Å, 2 Tb at 3.20 Å
Volume 187.4 Å³ per formula unit, formation energy -110 kcal/mol


# Relaxed crystal structure (±0.7 kcal/mol per atom)

CuAlTe2
Space group I-42d (No. 122), 16 atoms in the conventional cell
Cell: a = 6.010 Å, c = 11.925 Å
Al ×4 at 0.0000 0.5000 0.7500; neighbours 4 Te at 2.61 Å
Cu ×4 at 0.5000 0.0000 0.7500; neighbours 4 Te at 2.58 Å
Te ×8 at 0.7459 0.7500 0.6250; neighbours 2 Cu at 2.58 Å, 2 Al at 2.61 Å
Volume 107.7 Å³ per formula unit, formation energy -45 kcal/mol
Same arrangement of atoms: ZnSiAs2, MnGeAs2, BeGeAs2, AgInS2